# Crystal structure (computed, machine-learned potential, ±5 kJ/mol per atom)

Ba3Y
Space group Fm-3m (No. 225), 16 atoms in the conventional cell
Cell: a = 9.312 Å
Ba ×8 at 0.7500 0.7500 0.7500; neighbours 4 Y at 4.03 Å, 10 Ba at 4.03–4.66 Å
Ba ×4 at 0.5000 0.5000 0.0000; neighbours 8 Ba at 4.03 Å, 6 Y at 4.66 Å
Y ×4 at 0.0000 0.5000 0.0000; neighbours 14 Ba at 4.03–4.66 Å
Volume 201.9 Å³ per formula unit, formation energy 81 kJ/mol
Same arrangement of atoms: DyTa3, Na3Pd, Ca3Os, Li3Pd